EuGGe3 in I4mm (No. 107): G = Co, Rh and Ir (computed, machine-learned potential, ±0.05 eV per atom)

compound  a (Å)  c (Å)   volume per formula unit (Å³)  G–Ge distance (Å)  formation energy (eV per formula unit)
EuCoGe3   4.283  9.873   90.6                          2.28               -2.46
EuRhGe3   4.373  10.082  96.4                          2.38               -3.24
EuIrGe3   4.397  10.067  97.3                          2.38               -3.00


Relaxed crystal structures (±0.03 eV/atom)

EuFeGe2O7
Space group P2_1/c (No. 14), 44 atoms in the conventional cell
Cell: a = 7.138 Å, b = 6.581 Å, c = 12.838 Å, β = 117.26 °
Eu ×4 at 0.2611 0.3538 0.5249; neighbours 9 O at 2.30–2.69 Å
Fe ×4 at 0.2914 0.3990 0.2687; neighbours 5 O at 1.90–2.01 Å
Ge ×4 at 0.2812 0.6571 0.0366; neighbours 4 O at 1.71–1.77 Å
Ge ×4 at 0.2028 0.9112 0.2763; neighbours 4 O at 1.74–1.79 Å
O ×4 at 0.0681 0.3748 0.3094; neighbours 1 Ge at 1.75 Å, 1 Fe at 1.90 Å, 1 Eu at 2.47 Å
O ×4 at 0.0870 0.8275 0.0158; neighbours 1 Ge at 1.71 Å, 2 Eu at 2.30–2.41 Å
O ×4 at 0.7143 0.6086 0.2823; neighbours 1 Ge at 1.74 Å, 1 Fe at 2.01 Å, 1 Eu at 2.41 Å
O ×4 at 0.2429 0.9993 0.4168; neighbours 2 Ge at 1.77–1.79 Å, 1 Eu at 2.69 Å
O ×4 at 0.2909 0.4510 0.1228; neighbours 1 Ge at 1.73 Å, 1 Fe at 1.90 Å, 1 Eu at 2.32 Å
O ×4 at 0.4889 0.8347 0.0732; neighbours 1 Ge at 1.77 Å, 1 Fe at 1.96 Å, 2 Eu at 2.51–2.62 Å
O ×4 at 0.3504 0.6884 0.3129; neighbours 1 Ge at 1.74 Å, 1 Fe at 1.98 Å, 1 Eu at 2.61 Å
Volume 134.0 Å³ per formula unit, formation energy -2.302 eV/atom

---

Ba2CeBiO6
Space group P-1 (No. 2), 20 atoms in the conventional cell
Cell: a = 6.156 Å, b = 6.183 Å, c = 8.716 Å, α = 89.81 °, β = 89.63 °, γ = 89.97 °
Ba ×2 at 0.4830 0.4989 0.7514; neighbours 11 O at 2.63–3.50 Å
Ba ×2 at 0.9802 0.0044 0.7518; neighbours 11 O at 2.61–3.47 Å
Ce ×1 at 0.0000 0.5000 0.0000; neighbours 6 O at 2.17–2.34 Å
Ce ×1 at 0.5000 0.0000 0.5000; neighbours 6 O at 2.11–2.30 Å
Bi ×1 at 0.0000 0.5000 0.5000; neighbours 6 O at 2.09–2.11 Å
Bi ×1 at 0.5000 0.0000 0.0000; neighbours 6 O at 2.32 Å
O ×2 at 0.1895 0.2072 0.9671; neighbours 1 Ce at 2.17 Å, 1 Bi at 2.32 Å, 3 Ba at 2.61–3.16 Å
O ×2 at 0.7500 0.2706 0.5341; neighbours 1 Bi at 2.11 Å, 1 Ce at 2.30 Å, 4 Ba at 2.87–3.44 Å
O ×2 at 0.7693 0.7476 0.4633; neighbours 1 Bi at 2.11 Å, 1 Ce at 2.30 Å, 4 Ba at 2.86–3.42 Å
O ×2 at 0.2940 0.6889 0.0293; neighbours 1 Ce at 2.17 Å, 1 Bi at 2.32 Å, 3 Ba at 2.63–3.17 Å
O ×2 at 0.0051 0.5652 0.7350; neighbours 1 Bi at 2.09 Å, 1 Ce at 2.34 Å, 4 Ba at 2.72–3.47 Å
O ×2 at 0.5145 0.9337 0.7370; neighbours 1 Ce at 2.11 Å, 1 Bi at 2.33 Å, 4 Ba at 2.70–3.50 Å
Volume 165.9 Å³ per formula unit, formation energy -2.735 eV/atom

---

MgNiSiO5
Space group P-1 (No. 2), 16 atoms in the conventional cell
Cell: a = 4.942 Å, b = 5.278 Å, c = 6.639 Å, α = 105.77 °, β = 100.04 °, γ = 109.49 °
Mg ×2 at 0.8624 0.7097 0.7504; neighbours 6 O at 1.98–2.40 Å
Si ×2 at 0.1932 0.3171 0.7432; neighbours 4 O at 1.63–1.65 Å
Ni ×1 at 0.5000 0.0000 0.0000; neighbours 6 O at 1.84–1.90 Å
Ni ×1 at 0.5000 0.0000 0.5000; neighbours 6 O at 1.82–1.88 Å
O ×2 at 0.4797 0.3478 0.6461; neighbours 1 Si at 1.63 Å, 1 Ni at 1.87 Å, 1 Mg at 2.03 Å
O ×2 at 0.2033 0.1319 0.9064; neighbours 1 Si at 1.65 Å, 1 Ni at 1.90 Å, 2 Mg at 2.12–2.32 Å
O ×2 at 0.7949 0.3708 0.1208; neighbours 1 Si at 1.63 Å, 1 Ni at 1.85 Å, 1 Mg at 1.99 Å
O ×2 at 0.0958 0.7908 0.4733; neighbours 1 Si at 1.65 Å, 1 Ni at 1.88 Å, 1 Mg at 2.40 Å
O ×2 at 0.3665 0.0446 0.2444; neighbours 2 Ni at 1.82–1.84 Å, 1 Mg at 1.98 Å
Volume 75.1 Å³ per formula unit, formation energy -2.169 eV/atom

---

Li2FeP5O15
Space group P2/c (No. 13), 46 atoms in the conventional cell
Cell: a = 5.150 Å, b = 11.180 Å, c = 12.645 Å, β = 110.82 °
Li ×4 at 0.0403 0.4659 0.9043; neighbours 3 O at 1.85–1.93 Å
Fe ×2 at 0.0000 0.0000 0.5000; neighbours 6 O at 1.98–2.00 Å
P ×4 at 0.4332 0.8425 0.9245; neighbours 4 O at 1.49–1.59 Å
P ×4 at 0.4954 0.5966 0.8620; neighbours 4 O at 1.47–1.60 Å
P ×2 at 0.0000 0.9744 0.7500; neighbours 4 O at 1.48–1.59 Å
O ×4 at 0.3130 0.8919 0.0064; neighbours 1 P at 1.49 Å, 1 Fe at 1.99 Å
O ×4 at 0.7314 0.8646 0.9442; neighbours 1 P at 1.49 Å, 1 Fe at 2.00 Å
O ×4 at 0.7851 0.5696 0.9368; neighbours 1 P at 1.49 Å, 2 Li at 1.90–1.93 Å
O ×4 at 0.3771 0.7036 0.9163; neighbours 2 P at 1.58–1.60 Å
O ×4 at 0.9578 0.0435 0.8429; neighbours 1 P at 1.48 Å, 1 Fe at 1.98 Å
O ×4 at 0.2885 0.4993 0.8326; neighbours 1 P at 1.47 Å, 1 Li at 1.85 Å
O ×4 at 0.2553 0.8861 0.7999; neighbours 2 P at 1.59 Å
O ×2 at 0.5000 0.6607 0.7500; neighbours 2 P at 1.60 Å
Volume 340.2 Å³ per formula unit, formation energy -2.405 eV/atom

---

GdScO3
Space group Pnma (No. 62), 20 atoms in the conventional cell
Cell: a = 5.735 Å, b = 7.901 Å, c = 5.463 Å
Gd ×4 at 0.0608 0.2500 0.4824; neighbours 8 O at 2.26–2.84 Å
Sc ×4 at 0.5000 0.0000 0.5000; neighbours 6 O at 2.08–2.10 Å
O ×8 at 0.3045 0.0633 0.1927; neighbours 2 Sc at 2.08–2.10 Å, 3 Gd at 2.29–2.84 Å
O ×4 at 0.5507 0.7500 0.3788; neighbours 2 Sc at 2.10 Å, 2 Gd at 2.26–2.35 Å
Volume 61.9 Å³ per formula unit, formation energy -3.913 eV/atom

---

MnCr2Se3S
Space group Cm (No. 8), 14 atoms in the conventional cell
Cell: a = 13.533 Å, b = 3.621 Å, c = 6.224 Å, β = 116.42 °
Mn ×2 at 0.9982 0.0000 0.0143; neighbours 1 S at 2.50 Å, 5 Se at 2.66–2.69 Å
Cr ×2 at 0.7456 0.0000 0.7602; neighbours 1 S at 2.40 Å, 5 Se at 2.48–2.58 Å
Cr ×2 at 0.7595 0.5000 0.2388; neighbours 2 S at 2.39 Å, 4 Se at 2.52–2.58 Å
Se ×2 at 0.6287 0.5000 0.7978; neighbours 3 Cr at 2.48–2.52 Å, 1 Mn at 2.66 Å
Se ×2 at 0.6406 0.0000 0.3071; neighbours 3 Cr at 2.53–2.58 Å, 2 Mn at 2.68 Å
Se ×2 at 0.8655 0.5000 0.6973; neighbours 3 Cr at 2.56 Å, 2 Mn at 2.69 Å
S ×2 at 0.8618 0.0000 0.1845; neighbours 3 Cr at 2.39 Å, 1 Mn at 2.50 Å
Volume 136.6 Å³ per formula unit, formation energy -0.849 eV/atom


Eu hydrides (±1.2 kcal/mol per atom of the compound)

compound,H per Eu,formation energy per Eu (kcal/mol),formation energy per H (kcal/mol)
Eu3H,0.33,-6,-19
EuH2,2.00,-42,-21


Relaxed crystal structures (±5 kJ/mol per atom)

### EuHO3
Space group P-1 (No. 2), 10 atoms in the conventional cell
Cell: a = 3.542 Å, b = 5.693 Å, c = 6.266 Å, α = 71.12 °, β = 77.89 °, γ = 80.82 °
Eu ×2 at 0.7342 0.7011 0.6884; neighbours 9 O at 2.33–2.61 Å
H ×2 at 0.8682 0.9161 0.2059; neighbours 1 O at 0.97 Å
O ×2 at 0.6357 0.3875 0.5470; neighbours 1 O at 1.51 Å, 3 Eu at 2.33–2.48 Å
O ×2 at 0.8419 0.5587 0.0745; neighbours 1 O at 1.52 Å, 3 Eu at 2.34–2.61 Å
O ×2 at 0.8328 0.0141 0.3101; neighbours 1 H at 0.97 Å, 3 Eu at 2.37–2.46 Å
Volume 58.2 Å³ per formula unit, formation energy -981 kJ/mol

### Ni3Sb2Te2
Space group Cm (No. 8), 14 atoms in the conventional cell
Cell: a = 12.228 Å, b = 3.931 Å, c = 6.706 Å, β = 122.28 °
Ni ×2 at 0.7557 0.5000 0.2644; neighbours 3 Sb at 2.55–2.57 Å, 3 Te at 2.59–2.65 Å, 1 Ni at 2.68 Å
Ni ×2 at 0.2452 0.5000 0.7368; neighbours 3 Te at 2.54–2.59 Å, 3 Sb at 2.60–2.63 Å, 1 Ni at 2.60 Å
Ni ×2 at 0.4969 0.5000 0.9975; neighbours 3 Sb at 2.60–2.62 Å, 2 Ni at 2.60–2.68 Å, 3 Te at 2.62–2.67 Å
Sb ×2 at 0.8775 0.0000 0.5366; neighbours 4 Ni at 2.55–2.62 Å, 1 Te at 3.30 Å
Sb ×2 at 0.8692 0.5000 0.0337; neighbours 5 Ni at 2.57–2.63 Å
Te ×2 at 0.1253 0.0000 0.4672; neighbours 4 Ni at 2.54–2.67 Å, 1 Sb at 3.30 Å
Te ×2 at 0.1279 0.5000 0.9638; neighbours 5 Ni at 2.59–2.65 Å
Volume 136.3 Å³ per formula unit, formation energy -197 kJ/mol

### MgZn2Ti2Si2O10
Space group P1 (No. 1), 17 atoms in the conventional cell
Cell: a = 5.461 Å, b = 5.482 Å, c = 7.290 Å, α = 106.62 °, β = 109.05 °, γ = 93.22 °
Mg ×1 at 0.1604 0.8599 0.8306; neighbours 5 O at 2.01–2.12 Å
Ti ×1 at 0.9746 0.4612 0.4675; neighbours 6 O at 1.96–2.21 Å
Ti ×1 at 0.9723 0.4693 0.9792; neighbours 6 O at 1.96–2.14 Å
Zn ×1 at 0.8690 0.9131 0.3629; neighbours 4 O at 1.93–2.05 Å
Zn ×1 at 0.4641 0.4444 0.9379; neighbours 5 O at 2.02–2.32 Å
Si ×1 at 0.3402 0.0959 0.2357; neighbours 4 O at 1.61–1.67 Å
Si ×1 at 0.6105 0.8604 0.7193; neighbours 4 O at 1.61–1.64 Å
O ×1 at 0.2517 0.2200 0.0443; neighbours 1 Si at 1.67 Å, 1 Mg at 2.05 Å, 1 Zn at 2.11 Å, 1 Ti at 2.13 Å
O ×1 at 0.1460 0.1617 0.3624; neighbours 1 Si at 1.61 Å, 1 Zn at 1.98 Å, 1 Ti at 2.02 Å
O ×1 at 0.7000 0.7044 0.8850; neighbours 1 Si at 1.64 Å, 1 Zn at 2.07 Å, 1 Ti at 2.10 Å
O ×1 at 0.8142 0.8033 0.5949; neighbours 1 Si at 1.64 Å, 1 Mg at 2.03 Å, 1 Zn at 2.05 Å, 1 Ti at 2.21 Å
O ×1 at 0.2983 0.7747 0.5993; neighbours 1 Si at 1.61 Å, 1 Mg at 2.01 Å, 1 Ti at 2.15 Å
O ×1 at 0.6639 0.1704 0.8371; neighbours 1 Si at 1.63 Å, 1 Zn at 2.02 Å, 1 Ti at 2.04 Å
O ×1 at 0.6492 0.1844 0.3674; neighbours 1 Si at 1.61 Å, 1 Zn at 1.96 Å, 1 Ti at 2.05 Å
O ×1 at 0.2882 0.7886 0.1078; neighbours 1 Si at 1.63 Å, 1 Mg at 2.07 Å, 1 Ti at 2.14 Å
O ×1 at 0.0950 0.4529 0.7504; neighbours 2 Ti at 1.96 Å, 1 Zn at 2.05 Å, 1 Mg at 2.12 Å
O ×1 at 0.8575 0.5561 0.2157; neighbours 2 Zn at 1.93–2.32 Å, 2 Ti at 1.96 Å
Volume 195.0 Å³ per formula unit, formation energy -4514 kJ/mol

### BaHBr
Space group P4/nmm (No. 129), 6 atoms in the conventional cell, origin choice 2
Cell: a = 4.487 Å, c = 7.324 Å
Ba ×2 at 0.7500 0.7500 0.8050; neighbours 4 H at 2.66 Å, 6 Br at 3.36–3.95 Å
H ×2 at 0.7500 0.2500 0.0000; neighbours 4 Ba at 2.66 Å
Br ×2 at 0.2500 0.2500 0.6550; neighbours 6 Ba at 3.36–3.95 Å
Volume 73.7 Å³ per formula unit, formation energy -487 kJ/mol


Relaxed crystal structures (±0.03 eV per atom)

### NdEuMnHfO6
Space group P1 (No. 1), 10 atoms in the conventional cell
Cell: a = 5.462 Å, b = 5.556 Å, c = 5.654 Å, α = 118.89 °, β = 118.28 °, γ = 90.23 °
Nd ×1 at 0.7686 0.2677 0.5380; neighbours 12 O at 2.35–3.33 Å
Eu ×1 at 0.2423 0.7416 0.4841; neighbours 12 O at 2.44–3.27 Å
Hf ×1 at 0.0009 0.9996 0.0018; neighbours 6 O at 2.04–2.09 Å
Mn ×1 at 0.5034 0.4997 0.0020; neighbours 6 O at 1.90–2.22 Å
O ×1 at 0.1758 0.1901 0.4815; neighbours 1 Hf at 2.04 Å, 1 Mn at 2.22 Å, 2 Nd at 2.40–3.11 Å, 2 Eu at 2.53–3.08 Å
O ×1 at 0.7954 0.8357 0.5158; neighbours 1 Hf at 2.07 Å, 1 Mn at 2.19 Å, 2 Nd at 2.35–3.22 Å, 2 Eu at 2.57–2.97 Å
O ×1 at 0.7879 0.3041 0.9997; neighbours 1 Mn at 1.90 Å, 1 Hf at 2.06 Å, 2 Nd at 2.47–3.20 Å, 2 Eu at 2.58–3.17 Å
O ×1 at 0.2013 0.6827 0.9731; neighbours 1 Mn at 1.92 Å, 1 Hf at 2.06 Å, 2 Nd at 2.43–3.30 Å, 2 Eu at 2.64–3.04 Å
O ×1 at 0.6626 0.7100 0.8881; neighbours 1 Mn at 1.95 Å, 1 Hf at 2.07 Å, 2 Eu at 2.44–3.27 Å, 2 Nd at 2.59–3.23 Å
O ×1 at 0.3619 0.2689 0.1158; neighbours 1 Mn at 1.98 Å, 1 Hf at 2.09 Å, 2 Nd at 2.37–3.33 Å, 2 Eu at 2.77–3.07 Å
Volume 126.1 Å³ per formula unit, formation energy -32.96 eV per formula unit

### PrEuMnHfO6
Space group P1 (No. 1), 10 atoms in the conventional cell
Cell: a = 5.645 Å, b = 5.664 Å, c = 5.720 Å, α = 119.66 °, β = 119.15 °, γ = 90.22 °
Pr ×1 at 0.7257 0.2277 0.4971; neighbours 8 O at 2.28–3.33 Å
Eu ×1 at 0.2800 0.7262 0.5030; neighbours 6 O at 2.27–2.57 Å
Hf ×1 at 0.9999 0.9976 0.9988; neighbours 6 O at 2.05–2.09 Å
Mn ×1 at 0.5005 0.4955 0.0002; neighbours 6 O at 2.09–2.30 Å
O ×1 at 0.3266 0.3153 0.1481; neighbours 1 Hf at 2.07 Å, 1 Mn at 2.09 Å, 1 Eu at 2.34 Å, 1 Pr at 2.43 Å
O ×1 at 0.6875 0.6763 0.8579; neighbours 1 Hf at 2.05 Å, 1 Mn at 2.12 Å, 1 Eu at 2.35 Å, 2 Pr at 2.45–3.33 Å
O ×1 at 0.6685 0.1611 0.8494; neighbours 1 Hf at 2.08 Å, 1 Mn at 2.10 Å, 1 Pr at 2.39 Å, 1 Eu at 2.39 Å
O ×1 at 0.3036 0.8134 0.1446; neighbours 1 Hf at 2.05 Å, 1 Mn at 2.14 Å, 1 Eu at 2.39 Å, 1 Pr at 2.42 Å
O ×1 at 0.1132 0.2845 0.4753; neighbours 1 Hf at 2.09 Å, 1 Pr at 2.28 Å, 1 Mn at 2.29 Å, 1 Eu at 2.57 Å
O ×1 at 0.8944 0.8024 0.5257; neighbours 1 Hf at 2.09 Å, 1 Eu at 2.27 Å, 1 Mn at 2.30 Å, 2 Pr at 2.64–3.29 Å
Volume 131.4 Å³ per formula unit, formation energy -33.38 eV per formula unit


Crystal structures of EuCrHfSnO6 (±6 kJ/mol)

A) F-43m, 123.3 Å³ per formula unit, energy above the lowest 142.8 kJ/mol; a = 7.900 Å
   Eu: 12 O at 2.79 Å
   Hf: 6 O at 2.03 Å
   Cr: 6 O at 1.92 Å
   Sn: 12 O at 2.79 Å
   O: 1 Cr at 1.92 Å, 1 Hf at 2.03 Å, 2 Eu at 2.79 Å, 2 Sn at 2.79 Å

B) P1, 124.5 Å³ per formula unit, energy above the lowest 0.0 kJ/mol; a = 7.895 Å, b = 7.929 Å, c = 7.957 Å, α = 90.5 °, β = 90.4 °, γ = 90.4 °
   Eu: 9 to 10 O at 2.31–3.30 Å
   Hf: 6 O at 1.98–2.23 Å
   Cr: 6 O at 1.95–2.04 Å
   Sn: 5 to 8 O at 2.19–2.89 Å
   O: 1 Cr at 1.95–2.04 Å, 1 Hf at 1.98–2.23 Å, 0 to 3 Eu at 2.31–3.30 Å, 0 to 2 Sn at 2.19–2.89 Å